## Crystal structures (computed, machine-learned potential, ±5 kJ/mol per atom)

CdHg2Tl
Space group Cm (No. 8), 8 atoms in the conventional cell
Cell: a = 10.592 Å, b = 3.309 Å, c = 5.504 Å, β = 102.34 °
Tl ×2 at 0.6231 0.5000 0.5104
Cd ×2 at 0.3696 0.0000 0.2270
Hg ×2 at 0.3804 0.5000 0.7464
Hg ×2 at 0.6283 0.0000 0.0162
Volume 94.2 Å³ per formula unit, formation energy 7 kJ/mol

NbO2
Space group C2/m (No. 12), 24 atoms in the conventional cell
Cell: a = 13.051 Å, b = 3.883 Å, c = 6.800 Å, β = 111.58 °
Nb ×4 at 0.5900 0.5000 0.1566
Nb ×4 at 0.6951 0.5000 0.7695
O ×4 at 0.5633 0.5000 0.8319
O ×4 at 0.6360 0.0000 0.1674
O ×4 at 0.6409 0.5000 0.4896
O ×4 at 0.7652 0.5000 0.1515
Volume 40.1 Å³ per formula unit, formation energy -778 kJ/mol

---

## Crystal structures (±0.7 kcal/mol per atom)

RuF6
Space group Pnma (No. 62), 28 atoms in the conventional cell
Cell: a = 9.184 Å, b = 8.390 Å, c = 4.856 Å
Ru ×4 at 0.6286 0.7500 0.4121; neighbours 6 F at 1.81 Å
F ×4 at 0.5113 0.7500 0.7131; neighbours 1 Ru at 1.82 Å
F ×4 at 0.7453 0.7500 0.1098; neighbours 1 Ru at 1.82 Å
F ×8 at 0.5160 0.5971 0.2553; neighbours 1 Ru at 1.82 Å
F ×8 at 0.7414 0.5972 0.5680; neighbours 1 Ru at 1.81 Å
Volume 93.5 Å³ per formula unit, formation energy -218 kcal/mol

Al8SiO14
Space group P1 (No. 1), 46 atoms in the conventional cell
Cell: a = 5.027 Å, b = 5.564 Å, c = 18.819 Å, α = 87.09 °, β = 89.89 °, γ = 89.26 °
Al ×1 at 0.8789 0.0391 0.4718; neighbours 4 O at 1.69–1.86 Å
Al ×1 at 0.0092 0.9973 0.8090; neighbours 4 O at 1.69–1.80 Å
Al ×1 at 0.7568 0.4128 0.3727; neighbours 5 O at 1.78–2.19 Å
Al ×1 at 0.7218 0.3833 0.0410; neighbours 5 O at 1.81–1.98 Å
Al ×1 at 0.7812 0.5819 0.2077; neighbours 4 O at 1.71–1.79 Å
Al ×1 at 0.8259 0.3727 0.7087; neighbours 5 O at 1.74–1.98 Å
Al ×1 at 0.7085 0.3304 0.5600; neighbours 5 O at 1.74–2.05 Å
Al ×1 at 0.2644 0.5161 0.1137; neighbours 5 O at 1.79–1.94 Å
Al ×1 at 0.2800 0.5714 0.2859; neighbours 4 O at 1.71–1.80 Å
Al ×1 at 0.2141 0.6377 0.9490; neighbours 5 O at 1.72–2.17 Å
Al ×1 at 0.2238 0.5407 0.4570; neighbours 5 O at 1.82–2.00 Å
Al ×1 at 0.3234 0.6081 0.7943; neighbours 5 O at 1.76–1.99 Å
Al ×1 at 0.8706 0.9901 0.1221; neighbours 4 O at 1.67–1.83 Å
Al ×1 at 0.4059 0.9111 0.3798; neighbours 4 O at 1.68–1.83 Å
Al ×1 at 0.5111 0.9819 0.6950; neighbours 4 O at 1.70–1.82 Å
Al ×1 at 0.2876 0.0615 0.0334; neighbours 5 O at 1.70–2.27 Å
Si ×1 at 0.2724 0.5027 0.6334; neighbours 5 O at 1.59–1.89 Å
Si ×1 at 0.7730 0.4835 0.8694; neighbours 5 O at 1.59–1.90 Å
O ×1 at 0.6252 0.0712 0.0575; neighbours 3 Al at 1.76–1.82 Å
O ×1 at 0.1335 0.8087 0.0886; neighbours 3 Al at 1.79–1.88 Å
O ×1 at 0.1457 0.8631 0.4472; neighbours 3 Al at 1.73–1.83 Å
O ×1 at 0.3291 0.9307 0.7754; neighbours 3 Al at 1.77–1.81 Å
O ×1 at 0.2446 0.9433 0.9529; neighbours 2 Al at 1.70–1.72 Å
O ×1 at 0.3922 0.7613 0.6450; neighbours 1 Si at 1.59 Å, 1 Al at 1.70 Å
O ×1 at 0.3800 0.4580 0.0177; neighbours 4 Al at 1.79–2.27 Å
O ×1 at 0.5414 0.6231 0.4128; neighbours 3 Al at 1.78–1.85 Å
O ×1 at 0.1594 0.4537 0.7285; neighbours 2 Al at 1.76–1.79 Å, 1 Si at 1.89 Å
O ×1 at 0.6188 0.4611 0.2841; neighbours 3 Al at 1.76–1.81 Å
O ×1 at 0.9490 0.4555 0.6188; neighbours 1 Si at 1.68 Å, 2 Al at 1.81–1.84 Å
O ×1 at 0.0511 0.2558 0.0878; neighbours 4 Al at 1.83–1.98 Å
O ×1 at 0.9266 0.3683 0.4796; neighbours 4 Al at 1.82–2.19 Å
O ×1 at 0.8797 0.5023 0.9603; neighbours 1 Si at 1.80 Å, 2 Al at 1.81–1.86 Å
O ×1 at 0.6206 0.4919 0.1291; neighbours 3 Al at 1.78–1.86 Å
O ×1 at 0.1066 0.4424 0.3616; neighbours 3 Al at 1.78–2.00 Å
O ×1 at 0.1262 0.4981 0.2049; neighbours 3 Al at 1.78–1.85 Å
O ×1 at 0.3839 0.4729 0.5441; neighbours 1 Si at 1.78 Å, 2 Al at 1.82–1.85 Å
O ×1 at 0.0023 0.6971 0.8493; neighbours 1 Si at 1.70 Å, 3 Al at 1.80–2.17 Å
O ×1 at 0.6593 0.5291 0.7736; neighbours 2 Al at 1.74–1.79 Å, 1 Si at 1.90 Å
O ×1 at 0.4506 0.5333 0.8831; neighbours 1 Si at 1.66 Å, 2 Al at 1.82 Å
O ×1 at 0.7603 0.8883 0.2015; neighbours 2 Al at 1.67–1.71 Å
O ×1 at 0.9002 0.2240 0.8586; neighbours 1 Si at 1.59 Å, 1 Al at 1.69 Å
O ×1 at 0.7335 0.0209 0.5532; neighbours 2 Al at 1.69–1.74 Å
O ×1 at 0.6526 0.1143 0.3998; neighbours 3 Al at 1.74–1.80 Å
O ×1 at 0.8301 0.0501 0.7282; neighbours 3 Al at 1.77–1.81 Å
O ×1 at 0.2811 0.8739 0.2985; neighbours 2 Al at 1.68–1.71 Å
O ×1 at 0.5078 0.2851 0.6544; neighbours 1 Si at 1.71 Å, 3 Al at 1.82–2.05 Å
Volume 262.8 Å³ per formula unit, formation energy -1713 kcal/mol

Li2NiCrO4
Space group C222 (No. 21), 32 atoms in the conventional cell
Cell: a = 5.610 Å, b = 8.335 Å, c = 5.617 Å
Li ×4 at 0.2500 0.2500 0.2469; neighbours 6 O at 1.98–2.22 Å
Li ×2 at 0.5000 0.5000 0.0000; neighbours 6 O at 2.00–2.20 Å
Li ×2 at 0.0000 0.5000 0.5000; neighbours 6 O at 1.98–2.27 Å
Cr ×4 at 0.7500 0.2500 0.2483; neighbours 6 O at 1.95–2.00 Å
Ni ×2 at 0.5000 0.5000 0.5000; neighbours 6 O at 1.89–1.94 Å
Ni ×2 at 0.0000 0.5000 0.0000; neighbours 6 O at 1.97–2.04 Å
O ×8 at 0.2550 0.5158 0.2582; neighbours 2 Ni at 1.94–2.04 Å, 1 Cr at 1.95 Å, 3 Li at 1.98–2.22 Å
O ×4 at 0.5000 0.2365 0.0000; neighbours 1 Ni at 1.97 Å, 3 Li at 1.98–2.20 Å, 2 Cr at 1.98 Å
O ×4 at 0.5000 0.7273 0.5000; neighbours 1 Ni at 1.89 Å, 2 Cr at 2.00 Å, 3 Li at 2.01–2.27 Å
Volume 65.7 Å³ per formula unit, formation energy -360 kcal/mol